# Crystal structures (calculated, machine-learned potential, ±1.5 kcal/mol per atom)

UMo
Space group P2_1/c (No. 14), 8 atoms in the conventional cell
Cell: a = 5.351 Å, b = 2.870 Å, c = 9.501 Å, β = 90.55 °
U ×4 at 0.1144 0.5529 0.1212; neighbours 9 Mo at 2.59–4.30 Å, 10 U at 2.62–4.88 Å
Mo ×4 at 0.5841 0.7297 0.6265; neighbours 9 U at 2.59–4.30 Å, 6 Mo at 2.87–2.99 Å
Volume 36.5 Å³ per formula unit, formation energy 10 kcal/mol

---

U7Mo
Space group Pmm2 (No. 25), 8 atoms in the conventional cell
Cell: a = 5.006 Å, b = 9.949 Å, c = 3.215 Å
U ×2 at 0.0000 0.2495 0.4337; neighbours 20 U at 2.69–4.83 Å, 2 Mo at 2.91–3.03 Å
U ×1 at 0.5000 0.5000 0.4586; neighbours 18 U at 2.69–4.83 Å, 4 Mo at 2.96–2.99 Å
U ×1 at 0.5000 0.0000 0.4497; neighbours 22 U at 2.73–4.81 Å
U ×2 at 0.5000 0.2603 0.0747; neighbours 15 U at 2.69–4.77 Å, 2 Mo at 3.47 Å
U ×1 at 0.0000 0.0000 0.1089; neighbours 18 U at 2.69–4.76 Å
Mo ×1 at 0.0000 0.5000 0.9686; neighbours 12 U at 2.91–3.47 Å, 2 Mo at 3.22 Å
Volume 160.1 Å³ per formula unit, formation energy 16 kcal/mol

---

UMo
Space group P2_1/m (No. 11), 4 atoms in the conventional cell
Cell: a = 2.934 Å, b = 4.665 Å, c = 5.444 Å, β = 103.59 °
U ×2 at 0.5960 0.2500 0.8906; neighbours 8 Mo at 2.69–3.41 Å, 12 U at 2.74–4.77 Å
Mo ×2 at 0.8604 0.7500 0.5988; neighbours 8 U at 2.69–3.41 Å, 6 Mo at 2.77–3.16 Å
Volume 36.2 Å³ per formula unit, formation energy 5 kcal/mol

---

V3Mo
Space group Fm-3m (No. 225), 16 atoms in the conventional cell
Cell: a = 6.077 Å
V ×8 at 0.2500 0.2500 0.2500; neighbours 10 V at 2.63–3.04 Å, 4 Mo at 2.63 Å
V ×4 at 0.5000 0.5000 0.5000; neighbours 8 V at 2.63 Å, 6 Mo at 3.04 Å
Mo ×4 at 0.5000 0.5000 0.0000; neighbours 14 V at 2.63–3.04 Å
Volume 56.1 Å³ per formula unit, formation energy -6 kcal/mol

---

VMo
Space group Cmmm (No. 65), 4 atoms in the conventional cell
Cell: a = 3.077 Å, b = 4.419 Å, c = 4.264 Å
V ×2 at 0.0000 0.0000 0.5000; neighbours 8 Mo at 2.63–3.07 Å, 6 V at 2.69–3.08 Å
Mo ×2 at 0.0000 0.5000 0.0000; neighbours 8 V at 2.63–3.07 Å, 6 Mo at 2.69–3.08 Å
Volume 29.0 Å³ per formula unit, formation energy -5 kcal/mol

---

VMoW2
Space group C2/m (No. 12), 8 atoms in the conventional cell
Cell: a = 5.393 Å, b = 8.807 Å, c = 2.711 Å, β = 109.65 °
V ×2 at 0.5000 0.5000 0.0000; neighbours 4 Mo at 2.70–3.11 Å, 8 W at 2.70–3.12 Å, 2 V at 2.71 Å
Mo ×2 at 0.0000 0.5000 0.0000; neighbours 4 V at 2.70–3.11 Å, 8 W at 2.70–3.12 Å, 2 Mo at 2.71 Å
W ×4 at 0.7500 0.7500 0.5000; neighbours 6 W at 2.70–3.11 Å, 4 V at 2.70–3.12 Å, 4 Mo at 2.70–3.12 Å
Volume 60.6 Å³ per formula unit, formation energy -6 kcal/mol